Crystal structures (calculated, ±1.2 kcal/mol per atom)

### Mo3C7NBr3Cl3O7
Space group P-1 (No. 2), 48 atoms in the conventional cell
Cell: a = 6.348 Å, b = 10.605 Å, c = 13.517 Å, α = 72.50 °, β = 80.57 °, γ = 80.75 °
Mo ×2 at 0.7260 0.8448 0.3421; neighbours 2 O at 2.02–2.11 Å, 1 Cl at 2.38 Å, 3 Br at 2.49–2.86 Å, 2 Mo at 2.69–2.71 Å
Mo ×2 at 0.4214 0.6756 0.4119; neighbours 2 O at 1.99–2.14 Å, 2 Cl at 2.46–2.49 Å, 2 Mo at 2.50–2.71 Å, 2 Br at 2.53 Å
Mo ×2 at 0.5479 0.7431 0.2204; neighbours 3 O at 1.99–2.35 Å, 1 Cl at 2.41 Å, 2 Br at 2.47–2.54 Å, 2 Mo at 2.50–2.69 Å
C ×2 at 0.9714 0.7093 0.5480; neighbours 2 O at 1.24 Å, 1 C at 1.50 Å
C ×2 at 0.6312 0.4851 0.1354; neighbours 2 O at 1.15–1.17 Å
C ×2 at 0.9179 0.8155 0.0319; neighbours 2 O at 1.15–1.18 Å
C ×2 at 0.9867 0.3305 0.2445; neighbours 2 C at 1.44–1.48 Å, 1 N at 1.57 Å
C ×2 at 0.2545 0.2649 0.2621; neighbours 2 C at 1.44–1.48 Å, 1 N at 1.59 Å
C ×2 at 0.1639 0.3128 0.1615; neighbours 2 C at 1.48 Å
C ×2 at 0.0878 0.3004 0.3380; neighbours 3 C at 1.44–1.50 Å, 1 N at 1.54 Å
Br ×2 at 0.3736 0.9052 0.4386; neighbours 2 Mo at 2.49–2.53 Å
Br ×2 at 0.5437 0.9855 0.1849; neighbours 2 Mo at 2.47–2.53 Å
Br ×2 at 0.1496 0.7326 0.2813; neighbours 3 Mo at 2.54–2.86 Å
N ×2 at 0.1634 0.4178 0.2467; neighbours 3 C at 1.54–1.59 Å
Cl ×2 at 0.8764 0.0413 0.3291; neighbours 1 Mo at 2.38 Å
Cl ×2 at 0.4071 0.4401 0.4261; neighbours 2 Mo at 2.46–2.49 Å
Cl ×2 at 0.4390 0.7817 0.0497; neighbours 1 Mo at 2.41 Å
O ×2 at 0.8413 0.7816 0.4894; neighbours 1 C at 1.24 Å, 1 Mo at 2.11 Å
O ×2 at 0.1468 0.6451 0.5274; neighbours 1 C at 1.25 Å, 1 Mo at 2.14 Å
O ×2 at 0.6576 0.4327 0.0708; neighbours 1 C at 1.15 Å
O ×2 at 0.6087 0.5338 0.2044; neighbours 1 C at 1.17 Å, 1 Mo at 2.26 Å
O ×2 at 0.8819 0.7416 0.1157; neighbours 1 C at 1.18 Å, 1 Mo at 2.35 Å
O ×2 at 0.9562 0.8878 0.9510; neighbours 1 C at 1.15 Å
O ×2 at 0.7190 0.6561 0.3390; neighbours 3 Mo at 1.99–2.02 Å
Volume 425.1 Å³ per formula unit, formation energy -232 kcal/mol

### CoH40C10N20Br2O10
Space group P2_1/c (No. 14), 166 atoms in the conventional cell
Cell: a = 9.559 Å, b = 7.109 Å, c = 23.377 Å, β = 94.90 °
Co ×2 at 0.0000 0.5000 0.5000; neighbours 6 O at 2.08–2.10 Å
H ×4 at 0.6845 0.8833 0.5557; neighbours 1 N at 1.01 Å
H ×4 at 0.4365 0.8742 0.5734; neighbours 1 N at 1.01 Å
H ×4 at 0.7349 0.8157 0.6517; neighbours 1 N at 1.01 Å
H ×4 at 0.1205 0.0902 0.6705; neighbours 1 N at 1.01 Å
H ×4 at 0.1337 0.9337 0.7603; neighbours 1 N at 1.01 Å
H ×4 at 0.3973 0.6530 0.9997; neighbours 1 N at 1.01 Å
H ×4 at 0.2872 0.4931 0.7377; neighbours 1 N at 1.01 Å
H ×4 at 0.4350 0.0274 0.8861; neighbours 1 N at 1.01 Å
H ×4 at 0.1276 0.3747 0.7348; neighbours 1 N at 1.01 Å
H ×4 at 0.3545 0.9323 0.9437; neighbours 1 N at 1.01 Å
H ×4 at 0.1044 0.5757 0.8749; neighbours 1 N at 1.01 Å
H ×4 at 0.1487 0.5989 0.6074; neighbours 1 N at 1.01 Å
H ×4 at 0.7709 0.7577 0.5052; neighbours 1 N at 1.01 Å
H ×4 at 0.2896 0.8175 0.7470; neighbours 1 N at 1.01 Å
H ×4 at 0.1087 0.2137 0.8269; neighbours 1 N at 1.01 Å
H ×4 at 0.1423 0.7169 0.9354; neighbours 1 N at 1.01 Å
H ×4 at 0.3063 0.7023 0.6350; neighbours 1 N at 1.01 Å
H ×4 at 0.5122 0.8342 0.8183; neighbours 1 N at 1.01 Å
H ×4 at 0.5073 0.5963 0.8266; neighbours 1 N at 1.01 Å
H ×4 at 0.2556 0.1756 0.6332; neighbours 1 N at 1.01 Å
C ×4 at 0.0621 0.2035 0.5925; neighbours 1 O at 1.26 Å, 2 N at 1.34 Å
C ×4 at 0.4430 0.7407 0.8934; neighbours 1 O at 1.25 Å, 2 N at 1.34–1.37 Å
C ×4 at 0.2682 0.7030 0.5480; neighbours 1 O at 1.27 Å, 2 N at 1.33 Å
C ×4 at 0.1541 0.2197 0.9128; neighbours 1 O at 1.25 Å, 2 N at 1.34–1.36 Å
C ×4 at 0.1133 0.6541 0.7474; neighbours 1 O at 1.26 Å, 2 N at 1.34 Å
Br ×4 at 0.5167 0.7405 0.7006
N ×4 at 0.0742 0.6739 0.9025; neighbours 2 H at 1.01 Å, 1 C at 1.34 Å
N ×4 at 0.1672 0.2823 0.8586; neighbours 2 H at 1.01 Å, 1 C at 1.36 Å
N ×4 at 0.2427 0.6561 0.6013; neighbours 2 H at 1.01 Å, 1 C at 1.33 Å
N ×4 at 0.1555 0.1293 0.6327; neighbours 2 H at 1.01 Å, 1 C at 1.35 Å
N ×4 at 0.3807 0.8098 0.5405; neighbours 2 H at 1.01 Å, 1 C at 1.34 Å
N ×4 at 0.1882 0.8127 0.7563; neighbours 2 H at 1.01 Å, 1 C at 1.34 Å
N ×4 at 0.1814 0.4974 0.7331; neighbours 2 H at 1.01 Å, 1 C at 1.35 Å
N ×4 at 0.7476 0.7754 0.5464; neighbours 2 H at 1.01 Å, 1 C at 1.34 Å
N ×4 at 0.5156 0.7242 0.8458; neighbours 2 H at 1.01 Å, 1 C at 1.37 Å
N ×4 at 0.4132 0.9150 0.9102; neighbours 2 H at 1.01 Å, 1 C at 1.34 Å
O ×4 at 0.0172 0.1518 0.7485; neighbours 1 C at 1.26 Å
O ×4 at 0.1046 0.2962 0.5514; neighbours 1 C at 1.26 Å, 1 Co at 2.08 Å
O ×4 at 0.4116 0.5983 0.9208; neighbours 1 C at 1.25 Å
O ×4 at 0.1921 0.6460 0.5043; neighbours 1 C at 1.27 Å, 1 Co at 2.10 Å
O ×4 at 0.0532 0.1166 0.9230; neighbours 1 C at 1.25 Å, 1 Co at 2.08 Å
Volume 791.3 Å³ per formula unit, formation energy -1025 kcal/mol

### CoCN4BrO3
Space group P1 (No. 1), 40 atoms in the conventional cell
Cell: a = 4.388 Å, b = 8.767 Å, c = 15.962 Å, α = 93.48 °, β = 95.13 °, γ = 95.40 °
Co ×1 at 0.4164 0.8531 0.6548; neighbours 4 N at 1.70–2.01 Å, 2 Br at 2.57–3.21 Å
Co ×1 at 0.5769 0.7616 0.1287; neighbours 3 N at 1.62–1.98 Å, 1 O at 1.97 Å
Co ×1 at 0.5635 0.1821 0.3771; neighbours 3 N at 1.62–1.95 Å, 1 O at 1.98 Å
Co ×1 at 0.4787 0.3775 0.8416; neighbours 4 N at 1.70–2.00 Å, 2 Br at 2.56–3.22 Å
C ×1 at 0.0251 0.2297 0.4937; neighbours 3 O at 1.23–1.32 Å
C ×1 at 0.0052 0.2641 0.9857; neighbours 3 O at 1.19–1.36 Å
C ×1 at 0.8396 0.6988 0.5096; neighbours 3 O at 1.19–1.36 Å
C ×1 at 0.1292 0.7908 0.0133; neighbours 3 O at 1.23–1.31 Å
Br ×1 at 0.4625 0.0138 0.7966; neighbours 1 N at 1.86 Å, 2 Co at 2.57–3.22 Å
Br ×1 at 0.2180 0.4925 0.3408; neighbours 1 N at 1.84 Å
Br ×1 at 0.0272 0.0851 0.1664; neighbours 1 N at 1.84 Å
Br ×1 at 0.4290 0.5017 0.7003; neighbours 1 N at 1.85 Å, 2 Co at 2.56–3.21 Å
N ×1 at 0.4313 0.7116 0.7232; neighbours 1 Co at 1.70 Å, 1 Br at 1.85 Å
N ×1 at 0.7605 0.9144 0.1782; neighbours 1 Co at 1.62 Å, 1 Br at 1.84 Å
N ×1 at 0.4380 0.3252 0.3300; neighbours 1 Co at 1.62 Å, 1 Br at 1.84 Å
N ×1 at 0.4491 0.2182 0.7737; neighbours 1 Co at 1.70 Å, 1 Br at 1.86 Å
N ×1 at 0.6176 0.7458 0.0105; neighbours 2 O at 1.46–1.48 Å, 1 Co at 1.91 Å
N ×1 at 0.3594 0.7389 0.5474; neighbours 2 O at 1.45 Å, 1 Co at 1.92 Å
N ×1 at 0.4984 0.2917 0.9492; neighbours 2 O at 1.45 Å, 1 Co at 1.92 Å
N ×1 at 0.5205 0.1875 0.4951; neighbours 2 O at 1.45–1.48 Å, 1 Co at 1.91 Å
N ×1 at 0.0506 0.9671 0.6242; neighbours 1 N at 1.12 Å, 1 Co at 2.01 Å
N ×1 at 0.5900 0.5399 0.1438; neighbours 1 N at 1.10 Å, 1 Co at 1.98 Å
N ×1 at 0.4162 0.9654 0.3536; neighbours 1 N at 1.10 Å, 1 Co at 1.95 Å
N ×1 at 0.8816 0.5015 0.8701; neighbours 1 N at 1.12 Å, 1 Co at 1.99 Å
N ×1 at 0.2848 0.8546 0.3328; neighbours 1 N at 1.10 Å
N ×1 at 0.1358 0.5000 0.8710; neighbours 1 N at 1.12 Å, 1 Co at 2.00 Å
N ×1 at 0.7967 0.9666 0.6256; neighbours 1 N at 1.12 Å, 1 Co at 1.97 Å
N ×1 at 0.6115 0.4187 0.1548; neighbours 1 N at 1.10 Å
O ×1 at 0.9776 0.1461 0.4281; neighbours 1 C at 1.23 Å, 1 Co at 1.98 Å
O ×1 at 0.0439 0.3803 0.0296; neighbours 1 C at 1.19 Å
O ×1 at 0.8454 0.7976 0.4617; neighbours 1 C at 1.19 Å
O ×1 at 0.1468 0.7229 0.0787; neighbours 1 C at 1.23 Å, 1 Co at 1.97 Å
O ×1 at 0.8029 0.2788 0.5351; neighbours 1 C at 1.32 Å, 1 N at 1.48 Å
O ×1 at 0.2252 0.1864 0.9522; neighbours 1 C at 1.36 Å, 1 N at 1.45 Å
O ×1 at 0.5895 0.6316 0.5427; neighbours 1 C at 1.36 Å, 1 N at 1.45 Å
O ×1 at 0.3679 0.8282 0.9719; neighbours 1 C at 1.31 Å, 1 N at 1.48 Å
O ×1 at 0.0840 0.6337 0.5460; neighbours 1 C at 1.36 Å, 1 N at 1.45 Å
O ×1 at 0.8732 0.8318 0.9766; neighbours 1 C at 1.31 Å, 1 N at 1.46 Å
O ×1 at 0.2982 0.2787 0.5306; neighbours 1 C at 1.31 Å, 1 N at 1.45 Å
O ×1 at 0.7321 0.1860 0.9548; neighbours 1 C at 1.36 Å, 1 N at 1.45 Å
Volume 151.9 Å³ per formula unit, formation energy 36 kcal/mol

### Co3SnC12BrO12
Space group P6_3 (No. 173), 58 atoms in the conventional cell
Cell: a = 9.980 Å, c = 11.589 Å
Co ×6 at 0.3976 0.2930 0.4433; neighbours 4 C at 1.80 Å, 1 Sn at 2.60 Å
Sn ×2 at 0.3333 0.6667 0.0024; neighbours 1 Br at 2.56 Å, 3 Co at 2.60 Å
C ×6 at 0.8340 0.6770 0.5605; neighbours 1 O at 1.14 Å, 1 Co at 1.80 Å
C ×6 at 0.7456 0.9555 0.3965; neighbours 1 O at 1.14 Å, 1 Co at 1.80 Å
C ×6 at 0.4680 0.4941 0.4776; neighbours 1 O at 1.14 Å, 1 Co at 1.81 Å
C ×6 at 0.4389 0.2321 0.3082; neighbours 1 O at 1.14 Å, 1 Co at 1.80 Å
Br ×2 at 0.6667 0.3333 0.7232; neighbours 1 Sn at 2.56 Å
O ×6 at 0.5437 0.8121 0.7219; neighbours 1 C at 1.14 Å
O ×6 at 0.8837 0.5026 0.9985; neighbours 1 C at 1.14 Å
O ×6 at 0.9342 0.1982 0.6307; neighbours 1 C at 1.14 Å
O ×6 at 0.0899 0.2251 0.3664; neighbours 1 C at 1.14 Å
Volume 499.8 Å³ per formula unit, formation energy -498 kcal/mol

### CrC5PBr3O5
Space group P-1 (No. 2), 30 atoms in the conventional cell
Cell: a = 6.529 Å, b = 6.629 Å, c = 13.294 Å, α = 88.32 °, β = 86.98 °, γ = 87.54 °
Cr ×2 at 0.7803 0.2198 0.3281; neighbours 5 C at 1.89–1.91 Å, 1 P at 2.25 Å
P ×2 at 0.3246 0.8174 0.8290; neighbours 3 Br at 2.20 Å, 1 Cr at 2.25 Å
C ×2 at 0.0343 0.0791 0.2945; neighbours 1 O at 1.14 Å, 1 Cr at 1.91 Å
C ×2 at 0.3376 0.0268 0.6262; neighbours 1 O at 1.14 Å, 1 Cr at 1.91 Å
C ×2 at 0.8961 0.4681 0.2820; neighbours 1 O at 1.14 Å, 1 Cr at 1.91 Å
C ×2 at 0.8835 0.2522 0.4568; neighbours 1 O at 1.14 Å, 1 Cr at 1.89 Å
C ×2 at 0.5260 0.3544 0.3696; neighbours 1 O at 1.14 Å, 1 Cr at 1.91 Å
Br ×2 at 0.5948 0.6289 0.8739; neighbours 1 P at 2.22 Å
Br ×2 at 0.1065 0.7399 0.9563; neighbours 1 P at 2.22 Å
Br ×2 at 0.4088 0.1183 0.8749; neighbours 1 P at 2.20 Å
O ×2 at 0.0322 0.3860 0.7470; neighbours 1 C at 1.14 Å
O ×2 at 0.6284 0.5726 0.6044; neighbours 1 C at 1.14 Å
O ×2 at 0.1901 0.9977 0.2796; neighbours 1 C at 1.14 Å
O ×2 at 0.0462 0.7334 0.4669; neighbours 1 C at 1.14 Å
O ×2 at 0.5893 0.8280 0.4033; neighbours 1 C at 1.14 Å
Volume 286.9 Å³ per formula unit, formation energy -248 kcal/mol

### CuH2CN2Br
Space group P1 (No. 1), 28 atoms in the conventional cell
Cell: a = 3.836 Å, b = 8.435 Å, c = 12.236 Å, α = 92.81 °, β = 90.97 °, γ = 94.15 °
Cu ×1 at 0.7558 0.0859 0.4446; neighbours 1 N at 1.96 Å, 3 Br at 2.48–2.52 Å
Cu ×1 at 0.7496 0.6152 0.0541; neighbours 1 N at 1.94 Å, 3 Br at 2.49–2.53 Å
Cu ×1 at 0.2278 0.9181 0.5563; neighbours 1 N at 1.96 Å, 3 Br at 2.48–2.52 Å
Cu ×1 at 0.2837 0.3809 0.9500; neighbours 1 N at 1.94 Å, 3 Br at 2.49–2.52 Å
H ×1 at 0.5808 0.6113 0.3034; neighbours 1 N at 1.02 Å
H ×1 at 0.7987 0.1511 0.2246; neighbours 1 N at 1.01 Å
H ×1 at 0.4390 0.3949 0.6969; neighbours 1 N at 1.02 Å
H ×1 at 0.3139 0.8553 0.7725; neighbours 1 N at 1.01 Å
H ×1 at 0.8921 0.6729 0.4007; neighbours 1 N at 1.02 Å
H ×1 at 0.5724 0.1899 0.1074; neighbours 1 N at 1.01 Å
H ×1 at 0.1259 0.3306 0.6009; neighbours 1 N at 1.02 Å
H ×1 at 0.0941 0.7931 0.8847; neighbours 1 N at 1.02 Å
C ×1 at 0.7597 0.4398 0.3872; neighbours 2 N at 1.16–1.32 Å
C ×1 at 0.7555 0.9746 0.1102; neighbours 2 N at 1.16–1.31 Å
C ×1 at 0.2501 0.5642 0.6130; neighbours 2 N at 1.16–1.32 Å
C ×1 at 0.2683 0.0215 0.8899; neighbours 2 N at 1.16–1.32 Å
Br ×1 at 0.7578 0.0678 0.6463; neighbours 3 Cu at 2.48–2.52 Å
Br ×1 at 0.7980 0.5137 0.8587; neighbours 3 Cu at 2.50 Å
Br ×1 at 0.2312 0.9367 0.3550; neighbours 3 Cu at 2.48–2.52 Å
Br ×1 at 0.2407 0.4804 0.1438; neighbours 3 Cu at 2.49–2.53 Å
N ×1 at 0.7974 0.3069 0.4010; neighbours 1 C at 1.16 Å, 1 Cu at 1.96 Å
N ×1 at 0.7810 0.8445 0.0776; neighbours 1 C at 1.16 Å, 1 Cu at 1.94 Å
N ×1 at 0.2064 0.6965 0.5988; neighbours 1 C at 1.16 Å, 1 Cu at 1.96 Å
N ×1 at 0.2815 0.1526 0.9242; neighbours 1 C at 1.16 Å, 1 Cu at 1.94 Å
N ×1 at 0.6981 0.5900 0.3758; neighbours 2 H at 1.02 Å, 1 C at 1.32 Å
N ×1 at 0.7480 0.1247 0.1441; neighbours 2 H at 1.01 Å, 1 C at 1.31 Å
N ×1 at 0.3184 0.4148 0.6247; neighbours 2 H at 1.02 Å, 1 C at 1.32 Å
N ×1 at 0.2742 0.8720 0.8537; neighbours 2 H at 1.01 Å, 1 C at 1.32 Å
Volume 98.6 Å³ per formula unit, formation energy -17 kcal/mol